## Lowest-energy products of mixtures of solids, 0 K (calculated)

TmI3 + Hg2I2: no products of lower energy found

Na2S + Sn: no products of lower energy found

3 HfI4 + 4 Lu ⟶ 3 Hf + 4 LuI3
Formation energies (kcal/mol): HfI4 -118.6; Lu 0.0; Hf 0.0; LuI3 -133.3.
ΔE = 3×(0.0) + 4×(-133.3) − 3×(-118.6) − 4×(0.0) ≈ -177 ± 9 kcal/mol

2 InBr3 + 3 Sr ⟶ 2 In + 3 SrBr2
Formation energies (kcal/mol): InBr3 -91.0; Sr 0.0; In 0.0; SrBr2 -169.7.
ΔE = 2×(0.0) + 3×(-169.7) − 2×(-91.0) − 3×(0.0) ≈ -327 ± 5 kcal/mol

FeBr3 + InBr3: no products of lower energy found

EuBr2 + AsBr3: no products of lower energy found